Relaxed crystal structures (calculated, ±0.7 kcal/mol per atom)

LaRe3O16
Space group P2_1/c (No. 14), 80 atoms in the conventional cell
Cell: a = 12.439 Å, b = 7.378 Å, c = 13.802 Å, β = 96.30 °
La ×4 at 0.1847 0.6063 0.8272; neighbours 10 O at 2.32–3.28 Å
Re ×4 at 0.9385 0.6092 0.6120; neighbours 4 O at 1.71–1.74 Å
Re ×4 at 0.8443 0.5382 0.8740; neighbours 4 O at 1.70–1.76 Å
Re ×4 at 0.6074 0.7889 0.5400; neighbours 4 O at 1.71–1.78 Å
O ×4 at 0.7862 0.3712 0.7969; neighbours 1 Re at 1.73 Å, 1 La at 2.65 Å
O ×4 at 0.3167 0.5307 0.6820; neighbours 1 La at 2.78 Å
O ×4 at 0.7072 0.6292 0.5317; neighbours 1 Re at 1.72 Å
O ×4 at 0.9788 0.5571 0.8506; neighbours 1 Re at 1.74 Å, 1 La at 2.64 Å
O ×4 at 0.0699 0.5919 0.6679; neighbours 1 Re at 1.73 Å, 1 La at 2.49 Å
O ×4 at 0.5846 0.5963 0.9316; neighbours 1 Re at 1.72 Å
O ×4 at 0.9450 0.6740 0.4941; neighbours 1 Re at 1.71 Å
O ×4 at 0.4610 0.8667 0.7627; neighbours 1 O at 1.21 Å
O ×4 at 0.4913 0.6842 0.5658; neighbours 1 Re at 1.71 Å
O ×4 at 0.2888 0.7811 0.9960; neighbours 1 La at 2.85 Å
O ×4 at 0.8739 0.7757 0.6724; neighbours 1 Re at 1.73 Å, 1 La at 2.55 Å
O ×4 at 0.4100 0.8380 0.8305; neighbours 1 O at 1.21 Å, 1 La at 3.28 Å
O ×4 at 0.7779 0.7352 0.8448; neighbours 1 Re at 1.70 Å
O ×4 at 0.8346 0.0221 0.4957; neighbours 1 Re at 1.76 Å, 1 La at 2.56 Å
O ×4 at 0.1229 0.8987 0.8801; neighbours 1 Re at 1.74 Å, 1 La at 2.43 Å
O ×4 at 0.6559 0.9450 0.6334; neighbours 1 Re at 1.78 Å, 1 La at 2.32 Å
Volume 314.7 Å³ per formula unit, formation energy -609 kcal/mol

---

La2ReO5
Space group I4/m (No. 87), 32 atoms in the conventional cell
Cell: a = 8.922 Å, c = 5.978 Å
La ×8 at 0.3940 0.1819 0.0000; neighbours 8 O at 2.40–2.59 Å
Re ×4 at 0.0000 0.0000 0.1879; neighbours 4 O at 1.92 Å, 1 Re at 2.25 Å
O ×16 at 0.8129 0.9050 0.2574; neighbours 1 Re at 1.92 Å, 3 La at 2.53–2.59 Å
O ×4 at 0.5000 0.0000 0.2500; neighbours 4 La at 2.40 Å
Volume 119.0 Å³ per formula unit, formation energy -560 kcal/mol
Same arrangement of atoms: La2MoO5

Li5ReO6 polymorphs (±8 kJ/mol)

1) C2/m, 101.2 Å³ per formula unit, energy above the lowest 0.3 kJ/mol; a = 5.004 Å, b = 8.652 Å, c = 4.971 Å, β = 109.9 °
   Li: 6 O at 2.03–2.22 Å
   Re: 6 O at 1.86–1.88 Å
   O: 1 Re at 1.86–1.88 Å, 5 Li at 2.03–2.22 Å
2) P3_112, 101.1 Å³ per formula unit, energy above the lowest 0.0 kJ/mol; a = 4.999 Å, c = 14.021 Å
   Li: 6 O at 2.03–2.21 Å
   Re: 6 O at 1.85–1.89 Å
   O: 1 Re at 1.85–1.89 Å, 5 Li at 2.03–2.21 Å

Relaxed crystal structure (±0.03 eV/atom)

MgReO3
Space group P4mm (No. 99), 5 atoms in the conventional cell
Cell: a = 4.061 Å, c = 3.798 Å
Mg ×1 at 0.5000 0.5000 0.6632; neighbours 4 O at 2.05 Å
Re ×1 at 0.0000 0.0000 0.5735; neighbours 6 O at 1.89–2.03 Å
O ×2 at 0.5000 0.0000 0.5933; neighbours 2 Re at 2.03 Å, 2 Mg at 2.05 Å
O ×1 at 0.0000 0.0000 0.0766; neighbours 2 Re at 1.89–1.91 Å
Volume 62.6 Å³ per formula unit, formation energy -1.655 eV/atom

Relaxed crystal structures

### MgReO4
Space group Cmm2 (No. 35), 12 atoms in the conventional cell
Cell: a = 6.315 Å, b = 6.613 Å, c = 3.113 Å
Mg ×2 at 0.5000 0.0000 0.9834; neighbours 6 O at 2.05–2.10 Å
Re ×2 at 0.0000 0.0000 0.5586; neighbours 6 O at 1.81–2.13 Å
O ×4 at 0.7169 0.0000 0.4728; neighbours 1 Re at 1.81 Å, 2 Mg at 2.05–2.10 Å
O ×4 at 0.0000 0.1893 0.0062; neighbours 2 Re at 1.87–2.13 Å, 1 Mg at 2.06 Å
Volume 65.0 Å³ per formula unit, formation energy -2.077 eV/atom

### MgRe2O8
Space group P-3m1 (No. 164), 11 atoms in the conventional cell
Cell: a = 5.728 Å, c = 6.167 Å
Mg ×1 at 0.0000 0.0000 0.5000; neighbours 6 O at 2.05 Å
Re ×2 at 0.3333 0.6667 0.7833; neighbours 4 O at 1.71–1.73 Å
O ×6 at 0.1689 0.8311 0.6903; neighbours 1 Re at 1.73 Å, 1 Mg at 2.05 Å
O ×2 at 0.3333 0.6667 0.0610; neighbours 1 Re at 1.71 Å
Volume 175.2 Å³ per formula unit, formation energy -1.922 eV/atom

### MgRe2Sb2O12
Space group Pm (No. 6), 17 atoms in the conventional cell
Cell: a = 5.108 Å, b = 7.358 Å, c = 5.274 Å, β = 90.19 °
Mg ×1 at 0.0041 0.0000 0.0569; neighbours 8 O at 2.00–2.48 Å
Re ×2 at 0.4989 0.2554 0.0024; neighbours 6 O at 1.82–2.00 Å
Sb ×2 at 0.0029 0.2558 0.5114; neighbours 6 O at 1.91–2.04 Å
O ×2 at 0.3339 0.3018 0.7029; neighbours 1 Re at 1.82 Å, 1 Sb at 2.00 Å
O ×2 at 0.1756 0.7157 0.1863; neighbours 1 Re at 1.93 Å, 1 Sb at 1.94 Å, 1 Mg at 2.37 Å
O ×2 at 0.6894 0.8025 0.2839; neighbours 1 Re at 1.82 Å, 1 Sb at 2.04 Å, 1 Mg at 2.48 Å
O ×2 at 0.8253 0.1846 0.8176; neighbours 1 Sb at 1.93 Å, 1 Re at 2.00 Å, 1 Mg at 2.07 Å
O ×1 at 0.8780 0.5000 0.5380; neighbours 2 Sb at 1.91 Å
O ×1 at 0.3859 0.0000 0.9726; neighbours 2 Re at 1.97 Å, 1 Mg at 2.00 Å
O ×1 at 0.0940 0.0000 0.4492; neighbours 2 Sb at 1.97 Å, 1 Mg at 2.12 Å
O ×1 at 0.5735 0.5000 0.0365; neighbours 2 Re at 1.85 Å
Volume 198.2 Å³ per formula unit, formation energy -1.635 eV/atom

### Sr2MgReO6
Space group I4/m (No. 87), 20 atoms in the conventional cell
Cell: a = 5.517 Å, c = 7.947 Å
Sr ×4 at 0.5000 0.0000 0.2500; neighbours 12 O at 2.61–2.97 Å
Mg ×2 at 0.5000 0.5000 0.0000; neighbours 6 O at 2.04 Å
Re ×2 at 0.0000 0.0000 0.0000; neighbours 6 O at 1.90–1.93 Å
O ×4 at 0.0000 0.0000 0.2423; neighbours 1 Re at 1.93 Å, 1 Mg at 2.05 Å, 4 Sr at 2.76 Å
O ×8 at 0.7923 0.7253 0.0000; neighbours 1 Re at 1.90 Å, 1 Mg at 2.04 Å, 4 Sr at 2.61–2.97 Å
Volume 120.9 Å³ per formula unit, formation energy -2.720 eV/atom

### Sr2MgReO6
Space group Fm-3m (No. 225), 40 atoms in the conventional cell
Cell: a = 7.850 Å
Sr ×8 at 0.2500 0.7500 0.7500; neighbours 12 O at 2.78 Å
Mg ×4 at 0.0000 0.0000 0.0000; neighbours 6 O at 2.02 Å
Re ×4 at 0.0000 0.0000 0.5000; neighbours 6 O at 1.90 Å
O ×24 at 0.0000 0.2576 0.0000; neighbours 1 Re at 1.90 Å, 1 Mg at 2.02 Å, 4 Sr at 2.78 Å
Volume 120.9 Å³ per formula unit, formation energy -2.717 eV/atom

### MgTa2Re2O12
Space group Pm (No. 6), 17 atoms in the conventional cell
Cell: a = 5.097 Å, b = 7.403 Å, c = 5.411 Å, β = 90.94 °
Mg ×1 at 0.0254 0.5000 0.9308; neighbours 8 O at 2.08–2.57 Å
Ta ×2 at 0.0088 0.7505 0.4803; neighbours 6 O at 1.90–2.11 Å
Re ×2 at 0.5137 0.7561 0.9976; neighbours 6 O at 1.80–2.04 Å
O ×2 at 0.7908 0.2061 0.8033; neighbours 1 Re at 1.80 Å, 1 Ta at 2.11 Å, 1 Mg at 2.57 Å
O ×2 at 0.2845 0.3066 0.7341; neighbours 1 Re at 1.89 Å, 1 Ta at 1.99 Å, 1 Mg at 2.23 Å
O ×2 at 0.1853 0.3130 0.1869; neighbours 1 Ta at 1.90 Å, 1 Re at 2.04 Å, 1 Mg at 2.11 Å
O ×2 at 0.6780 0.7922 0.3008; neighbours 1 Re at 1.85 Å, 1 Ta at 1.96 Å
O ×1 at 0.1054 0.0000 0.4852; neighbours 2 Ta at 1.91 Å
O ×1 at 0.6291 0.5000 0.0169; neighbours 2 Re at 1.99 Å, 1 Mg at 2.08 Å
O ×1 at 0.4250 0.0000 0.9861; neighbours 2 Re at 1.86 Å
O ×1 at 0.9054 0.5000 0.5512; neighbours 2 Ta at 1.97 Å, 1 Mg at 2.13 Å
Volume 204.2 Å³ per formula unit, formation energy -2.277 eV/atom

Mg3Re polymorphs (±7 meV/atom)

a) P6_3/mmc, 71.3 Å³ per formula unit, energy above the lowest 2 meV/atom; a = 5.864 Å, c = 4.786 Å
   Mg (0.348, 0.174, 0.750): 8 Mg at 2.80–3.06 Å, 4 Re at 2.89–2.93 Å
   Re (0.333, 0.667, 0.750): 12 Mg at 2.89–2.93 Å

b) Pm-3m, 70.4 Å³ per formula unit, energy above the lowest 0 meV/atom; a = 4.130 Å
   Mg (0.500, 0.500, 0.000): 8 Mg at 2.92 Å, 4 Re at 2.92 Å
   Re (0.000, 0.000, 0.000): 12 Mg at 2.92 Å

MnRe2O10 polymorphs (±8 kJ/mol)

a) C2/m, 194.2 Å³ per formula unit, relative energy 0.0 kJ/mol; a = 14.652 Å, b = 5.590 Å, c = 4.745 Å, β = 92.1 °
   Mn (0.000, 0.000, 0.000): 6 O at 1.66–1.94 Å
   Re (0.861, 0.500, 0.025): 4 O at 1.70–1.77 Å
   O (0.921, 0.757, 0.149): 1 Re at 1.77 Å, 1 Mn at 1.94 Å
   O (0.751, 0.500, 0.130): 1 Re at 1.70 Å
   O (0.560, 0.500, 0.302): 1 Mn at 1.66 Å
   O (0.861, 0.500, 0.668): 1 Re at 1.70 Å

b) C2/m, 186.7 Å³ per formula unit, relative energy 8.6 kJ/mol; a = 14.622 Å, b = 5.619 Å, c = 4.762 Å, β = 107.3 °
   Mn (0.000, 0.000, 0.000): 6 O at 1.66–1.92 Å
   Re (0.129, 0.500, 0.428): 4 O at 1.70–1.76 Å
   O (0.133, 0.500, 0.789): 1 Re at 1.70 Å
   O (0.065, 0.756, 0.268): 1 Re at 1.76 Å, 1 Mn at 1.92 Å
   O (0.413, 0.500, 0.157): 1 Mn at 1.66 Å
   O (0.257, 0.000, 0.590): 1 Re at 1.70 Å

Numbers of N neighbours of Re, 97 sites with N alone

| neighbours | share |
| --- | --- |
| 4 | 81% |
| 6 | 9% |
| 3 | 8% |
| other | 1% |

Isostructural LReN3, L = Ca, Sr and Ba, C2/c (No. 15) (±0.05 eV per atom)

| compound | a (Å) | b (Å) | c (Å) | β (°) | L–N distance (Å) | formation energy from the elements (eV per formula unit) |
| --- | --- | --- | --- | --- | --- | --- |
| CaReN3 | 10.780 | 9.645 | 6.119 | 108.8 | 2.36 | -2.03 |
| SrReN3 | 10.875 | 10.333 | 6.119 | 105.7 | 2.50 | -2.07 |
| BaReN3 | 11.042 | 11.246 | 6.104 | 102.2 | 2.67 | -2.03 |

Median bond lengths in relaxed crystals

- Re(V)–N: neighbours 4, average length, median 1.88 Å, average length, middle 80% 1.84–1.94 Å, crystals 8, example NaReN2

Relaxed crystal structure

Mg2ReN3
Space group C2/c (No. 15), 48 atoms in the conventional cell
Cell: a = 4.011 Å, b = 10.283 Å, c = 14.737 Å, β = 97.36 °
Mg ×8 at 0.3323 0.2237 0.1532; neighbours 5 N at 2.09–2.29 Å
Mg ×8 at 0.2347 0.1030 0.4729; neighbours 5 N at 2.12–2.26 Å
Re ×8 at 0.2040 0.4403 0.3323; neighbours 4 N at 1.85–1.99 Å, 1 Re at 2.75 Å
N ×4 at 0.5000 0.0809 0.2500; neighbours 2 Re at 1.99 Å, 2 Mg at 2.10 Å
N ×8 at 0.1690 0.2859 0.3943; neighbours 1 Re at 1.85 Å, 4 Mg at 2.14–2.29 Å
N ×8 at 0.2207 0.4389 0.9321; neighbours 1 Re at 1.92 Å, 4 Mg at 2.09–2.19 Å
N ×4 at 0.5000 0.3891 0.2500; neighbours 2 Re at 1.88 Å, 2 Mg at 2.27 Å
Volume 75.4 Å³ per formula unit, formation energy -2.26 eV per formula unit